Polymorphs of LiBa3Ti5Sb3O21 (calculated, from a machine-learned potential, ±7 meV/atom)

A) P1, 410.1 Å³ per formula unit, relative energy 5 meV/atom
   Ba: 13 O at 2.66–3.56 Å
   Li: 3 O at 1.84–1.87 Å
   Ti: 6 O at 1.79–2.19 Å
   Sb: 6 O at 1.94–2.02 Å
   O: 0 to 1 Li at 1.84–1.87 Å, 0 to 3 Ti at 1.79–2.19 Å, 1 to 3 Ba at 2.66–3.56 Å, 0 to 2 Sb at 1.94–2.02 Å
B) Cmc2_1, 408.8 Å³ per formula unit, relative energy 0 meV/atom
   Ba: 13 O at 2.67–3.56 Å
   Li: 3 O at 1.85 Å
   Ti: 6 O at 1.85–2.15 Å
   Sb: 6 O at 1.94–2.01 Å
   O: 0 to 2 Sb at 1.94–2.01 Å, 0 to 3 Ti at 1.85–2.15 Å, 1 to 3 Ba at 2.67–3.56 Å, 0 to 1 Li at 1.85 Å

---

Polymorphs of Mg14TiSb (±2 kcal/mol)

a) Amm2, 351.8 Å³ per formula unit, relative energy 1.0 kcal/mol
   Mg: 8 to 12 Mg at 3.03–3.20 Å, 0 to 2 Sb at 3.13–3.18 Å, 0 to 2 Ti at 3.12–3.17 Å
   Ti: 2 Sb at 3.09 Å, 10 Mg at 3.12–3.17 Å
   Sb: 2 Ti at 3.09 Å, 10 Mg at 3.13–3.18 Å

b) P-6m2, 353.4 Å³ per formula unit, relative energy 0.0 kcal/mol
   Mg: 10 to 12 Mg at 3.09–3.24 Å, 0 to 2 Ti at 3.07–3.16 Å, 0 to 2 Sb at 3.15–3.16 Å
   Ti: 12 Mg at 3.07–3.16 Å
   Sb: 12 Mg at 3.15–3.16 Å